# Crystal structures (computed, ±0.05 eV per atom)

### WRuB2
Space group Pmc2_1 (No. 26), 8 atoms in the conventional cell
Cell: a = 2.959 Å, b = 4.484 Å, c = 6.019 Å
B ×2; neighbours 2 B at 1.78 Å, 3 Ru at 2.29–2.55 Å, 4 W at 2.31–2.33 Å
B ×2; neighbours 2 B at 1.78 Å, 4 Ru at 2.28 Å, 3 W at 2.38–2.44 Å
Ru ×2; neighbours 7 B at 2.28–2.55 Å, 6 W at 2.79–2.84 Å, 4 Ru at 2.96–3.23 Å
W ×2; neighbours 7 B at 2.31–2.44 Å, 6 Ru at 2.79–2.84 Å, 4 W at 2.96–3.21 Å
Volume 39.9 Å³ per formula unit, formation energy -0.78 eV per formula unit

---

### YRu3B2
Space group P6/mmm (No. 191), 6 atoms in the conventional cell
Cell: a = 5.460 Å, c = 3.015 Å
Y ×1; neighbours 2 Y at 3.01 Å, 12 Ru at 3.12 Å, 6 B at 3.15 Å
B ×2; neighbours 6 Ru at 2.18 Å, 3 Y at 3.15 Å
Ru ×3; neighbours 4 B at 2.18 Å, 6 Ru at 2.73–3.01 Å, 4 Y at 3.12 Å
Volume 77.8 Å³ per formula unit, formation energy -2.61 eV per formula unit

---

### Y2RuB6
Space group Pbam (No. 55), 36 atoms in the conventional cell
Cell: a = 9.114 Å, b = 11.479 Å, c = 3.639 Å
Y ×4; neighbours 14 B at 2.71–2.79 Å, 3 Ru at 3.06–3.18 Å, 6 Y at 3.45–3.79 Å
Y ×4; neighbours 12 B at 2.59–2.61 Å, 2 Ru at 2.84 Å, 6 Y at 3.11–3.64 Å
B ×4; neighbours 3 B at 1.77–1.83 Å, 2 Ru at 2.35 Å, 4 Y at 2.77–2.79 Å
B ×4; neighbours 3 B at 1.77–1.83 Å, 2 Ru at 2.36 Å, 4 Y at 2.61–2.71 Å
B ×4; neighbours 3 B at 1.72–1.86 Å, 2 Ru at 2.37 Å, 4 Y at 2.59–2.77 Å
B ×4; neighbours 3 B at 1.72–1.80 Å, 2 Ru at 2.39 Å, 4 Y at 2.59–2.77 Å
B ×4; neighbours 3 B at 1.78–1.86 Å, 2 Ru at 2.33 Å, 4 Y at 2.61–2.75 Å
B ×4; neighbours 2 B at 1.80–1.83 Å, 6 Y at 2.61–2.74 Å
Ru ×4; neighbours 10 B at 2.33–2.39 Å, 5 Y at 2.84–3.18 Å, 2 Ru at 3.64 Å
Volume 95.2 Å³ per formula unit, formation energy -6.55 eV per formula unit

---

### YRu2B2
Space group P4_2/nnm (No. 134), 20 atoms in the conventional cell
Cell: a = 6.420 Å, c = 7.300 Å
Y ×4; neighbours 6 B at 2.74–2.78 Å, 10 Ru at 2.82–4.00 Å, 4 Y at 4.54 Å
B ×8; neighbours 3 B at 1.84–1.91 Å, 2 Ru at 2.18–2.21 Å, 3 Y at 2.74–2.78 Å
Ru ×8; neighbours 2 B at 2.18–2.21 Å, 4 Ru at 2.58–2.78 Å, 5 Y at 2.82–4.00 Å
Volume 75.2 Å³ per formula unit, formation energy 0.84 eV per formula unit